## Crystal structures (computed, machine-learned potential, ±0.07 eV/atom)

UCrCuSi2
Space group I-4m2 (No. 119), 10 atoms in the conventional cell
Cell: a = 3.903 Å, c = 10.411 Å
U ×2 at 0.0000 0.0000 0.0000
Cr ×2 at 0.0000 0.5000 0.7500
Cu ×2 at 0.5000 0.0000 0.7500
Si ×4 at 0.0000 0.0000 0.6139
Volume 79.3 Å³ per formula unit, formation energy -0.320 eV/atom
Same arrangement of atoms: CaMnFeGe2

---

Cr2CuTe4
Space group Fd-3m (No. 227), 56 atoms in the conventional cell, origin choice 2
Cell: a = 11.090 Å
Cr ×16 at 0.7500 0.5000 0.2500
Cu ×8 at 0.1250 0.6250 0.1250
Te ×32 at 0.5065 0.2435 0.5065
Volume 170.5 Å³ per formula unit, formation energy -0.335 eV/atom
Same arrangement of atoms: MgIn2Se4, MgMn2S4, ZnSc2S4, AgCr2S4

---

ZrCrCu
Space group Imma (No. 74), 12 atoms in the conventional cell
Cell: a = 4.796 Å, b = 5.148 Å, c = 7.460 Å
Zr ×4 at 0.5000 0.2500 0.3817
Cr ×4 at 0.7500 0.2500 0.7500
Cu ×4 at 0.0000 0.5000 0.5000
Volume 46.1 Å³ per formula unit, formation energy 0.043 eV/atom

---

DyCr6Ge6
Space group P6/mmm (No. 191), 13 atoms in the conventional cell
Cell: a = 5.124 Å, c = 8.265 Å
Dy ×1 at 0.0000 0.0000 0.0000
Cr ×6 at 0.5000 0.5000 0.7496
Ge ×2 at 0.6667 0.3333 0.0000
Ge ×2 at 0.6667 0.3333 0.5000
Ge ×2 at 0.0000 0.0000 0.6526
Volume 187.9 Å³ per formula unit, formation energy -0.234 eV/atom
Same arrangement of atoms: ZrFe6Ge6, HfCo6Ge6, MgNi6Ge6, YMn6Ge6

---

Dy2Cr3Mn9Ge12
Space group P2 (No. 3), 26 atoms in the conventional cell
Cell: a = 5.164 Å, b = 16.336 Å, c = 5.185 Å, β = 119.85 °
Dy ×1 at 0.0000 1.0000 0.0000
Dy ×1 at 0.0000 0.5000 0.0000
Mn ×1 at 0.0000 0.3743 0.5000
Mn ×1 at 0.5000 0.8740 0.0000
Mn ×1 at 0.5000 0.3745 0.0000
Mn ×1 at 0.5000 0.6253 0.5000
Mn ×1 at 0.5000 0.1249 0.5000
Mn ×1 at 0.0000 0.6244 0.5000
Mn ×1 at 0.0000 0.1265 0.5000
Mn ×1 at 0.5000 0.6260 0.0000
Mn ×1 at 0.5000 0.1256 0.0000
Cr ×1 at 0.5000 0.8748 0.5000
Cr ×1 at 0.5000 0.3750 0.5000
Cr ×1 at 0.0000 0.8749 0.5000
Ge ×1 at 0.0000 0.8268 0.0000
Ge ×1 at 0.0000 0.3270 0.0000
Ge ×1 at 0.0000 0.6727 0.0000
Ge ×1 at 0.0000 0.1728 0.0000
Ge ×2 at 0.3296 0.7489 0.6608
Ge ×2 at 0.3368 0.2493 0.6653
Ge ×2 at 0.3343 0.5008 0.6665
Ge ×2 at 0.3319 0.0012 0.6653
Volume 379.4 Å³ per formula unit, formation energy -0.307 eV/atom

---

DyCr2Mn4Ge6
Space group Cmm2 (No. 35), 26 atoms in the conventional cell
Cell: a = 5.150 Å, b = 9.015 Å, c = 8.174 Å
Dy ×2 at 0.5000 0.0000 0.9999
Mn ×2 at 0.0000 0.0000 0.7483
Mn ×4 at 0.2500 0.2500 0.2504
Mn ×2 at 0.0000 0.0000 0.2518
Cr ×4 at 0.2500 0.2500 0.7497
Ge ×4 at 0.5000 0.3307 0.4980
Ge ×4 at 0.5000 0.3326 0.0023
Ge ×2 at 0.5000 0.0000 0.6537
Ge ×2 at 0.5000 0.0000 0.3456
Volume 189.7 Å³ per formula unit, formation energy -0.299 eV/atom

---

DyCrGeO5
Space group Pbam (No. 55), 32 atoms in the conventional cell
Cell: a = 7.339 Å, b = 8.395 Å, c = 5.675 Å
Dy ×4 at 0.3558 0.8262 0.0000
Cr ×4 at 0.0000 0.0000 0.7480
Ge ×4 at 0.1145 0.6438 0.5000
O ×8 at 0.1055 0.7827 0.7477
O ×4 at 0.3385 0.5764 0.5000
O ×4 at 0.3304 0.5553 0.0000
O ×4 at 0.0000 0.5000 0.7120
Volume 87.4 Å³ per formula unit, formation energy -2.790 eV/atom

---

MgDy2Cr2O8
Space group C2 (No. 5), 26 atoms in the conventional cell
Cell: a = 6.316 Å, b = 10.141 Å, c = 6.132 Å, β = 120.95 °
Dy ×2 at 0.5000 0.0966 0.5000
Dy ×2 at 0.5000 0.8763 0.0000
Mg ×2 at 0.5000 0.3845 0.5000
Cr ×2 at 0.5000 0.6498 0.5000
Cr ×2 at 0.5000 0.3707 0.0000
O ×4 at 0.2733 0.9618 0.1742
O ×4 at 0.6179 0.7333 0.3384
O ×4 at 0.2461 0.0258 0.6591
O ×4 at 0.5808 0.2820 0.8023
Volume 168.4 Å³ per formula unit, formation energy -2.809 eV/atom